Relaxed crystal structures (calculated, ±5 kJ/mol per atom)

ErBiGeO5
Space group Pbca (No. 61), 64 atoms in the conventional cell
Cell: a = 5.298 Å, b = 15.167 Å, c = 10.973 Å
Er ×8 at 0.0103 0.9467 0.8592; neighbours 7 O at 2.28–2.38 Å
Ge ×8 at 0.0070 0.9034 0.4033; neighbours 4 O at 1.74–1.77 Å
Bi ×8 at 0.5434 0.2624 0.6469; neighbours 5 O at 2.13–2.32 Å
O ×8 at 0.1883 0.3754 0.9728; neighbours 1 Ge at 1.76 Å, 1 Bi at 2.29 Å, 1 Er at 2.30 Å
O ×8 at 0.2500 0.6518 0.2359; neighbours 2 Bi at 2.13–2.25 Å, 2 Er at 2.28–2.38 Å
O ×8 at 0.1969 0.0627 0.9577; neighbours 1 Ge at 1.76 Å, 2 Er at 2.29 Å
O ×8 at 0.9397 0.1992 0.6689; neighbours 1 Ge at 1.77 Å, 2 Bi at 2.30–2.32 Å
O ×8 at 0.8565 0.9789 0.3093; neighbours 1 Ge at 1.74 Å, 2 Er at 2.28–2.31 Å
Volume 110.2 Å³ per formula unit, formation energy -1898 kJ/mol

KBaCr2P3O12
Space group P2_1 (No. 4), 152 atoms in the conventional cell
Cell: a = 9.763 Å, b = 9.763 Å, c = 19.529 Å, β = 90.15 °
K: neighbours 12 to 15 O at 2.73–3.51 Å
Ba: neighbours 14 to 15 O at 2.76–3.63 Å
Cr: neighbours 6 O at 1.92–1.99 Å
P: neighbours 4 O at 1.51–1.55 Å
O: neighbours 1 P at 1.51–1.55 Å, 1 Cr at 1.92–1.99 Å, 0 to 3 Ba at 2.76–3.63 Å, 0 to 3 K at 2.73–3.51 Å
Volume 232.7 Å³ per formula unit, formation energy -4990 kJ/mol

Mg14CoHfO16
Space group Pmmm (No. 47), 32 atoms in the conventional cell
Cell: a = 4.230 Å, b = 8.484 Å, c = 8.490 Å
Hf ×1 at 0.0000 0.5000 0.5000; neighbours 6 O at 2.05–2.19 Å
Mg ×1 at 0.0000 0.0000 0.0000; neighbours 6 O at 2.01–2.14 Å
Mg ×1 at 0.0000 0.5000 0.0000; neighbours 6 O at 2.05–2.11 Å
Mg ×2 at 0.5000 0.7663 0.5000; neighbours 6 O at 1.98–2.26 Å
Mg ×2 at 0.5000 0.7524 0.0000; neighbours 6 O at 2.10–2.14 Å
Mg ×2 at 0.5000 0.0000 0.2524; neighbours 6 O at 2.10–2.14 Å
Mg ×2 at 0.5000 0.5000 0.2433; neighbours 6 O at 2.07–2.18 Å
Mg ×4 at 0.0000 0.7593 0.2455; neighbours 6 O at 2.04–2.20 Å
Co ×1 at 0.0000 0.0000 0.5000; neighbours 6 O at 2.11–2.24 Å
O ×2 at 0.0000 0.0000 0.2362; neighbours 5 Mg at 2.01–2.12 Å, 1 Co at 2.24 Å
O ×2 at 0.0000 0.5000 0.2418; neighbours 5 Mg at 2.05–2.20 Å, 1 Hf at 2.19 Å
O ×4 at 0.5000 0.7493 0.2516; neighbours 6 Mg at 2.11–2.14 Å
O ×1 at 0.5000 0.0000 0.5000; neighbours 4 Mg at 1.98–2.10 Å, 2 Co at 2.11 Å
O ×1 at 0.5000 0.5000 0.5000; neighbours 2 Hf at 2.11 Å, 4 Mg at 2.18–2.26 Å
O ×1 at 0.5000 0.0000 0.0000; neighbours 6 Mg at 2.10–2.14 Å
O ×1 at 0.5000 0.5000 0.0000; neighbours 6 Mg at 2.07–2.14 Å
O ×2 at 0.0000 0.7414 0.5000; neighbours 1 Hf at 2.05 Å, 4 Mg at 2.13–2.17 Å, 1 Co at 2.19 Å
O ×2 at 0.0000 0.7481 0.0000; neighbours 6 Mg at 2.09–2.14 Å
Volume 304.7 Å³ per formula unit, formation energy -8971 kJ/mol

WMn2Sn
Space group Fm-3m (No. 225), 16 atoms in the conventional cell
Cell: a = 6.073 Å
Mn ×8 at 0.2500 0.2500 0.2500; neighbours 4 W at 2.63 Å, 4 Sn at 2.63 Å, 6 Mn at 3.04 Å
Sn ×4 at 0.0000 0.0000 0.0000; neighbours 8 Mn at 2.63 Å, 6 W at 3.04 Å
W ×4 at 0.0000 0.0000 0.5000; neighbours 8 Mn at 2.63 Å, 6 Sn at 3.04 Å
Volume 56.0 Å³ per formula unit, formation energy 44 kJ/mol
Same arrangement of atoms: CaRe2Si, MgTiNi2, Er2RuAu, YAg2In

Yb2HgGe
Space group Fm-3m (No. 225), 16 atoms in the conventional cell
Cell: a = 7.299 Å
Yb ×8 at 0.2500 0.7500 0.7500; neighbours 4 Ge at 3.16 Å, 4 Hg at 3.16 Å, 6 Yb at 3.65 Å
Hg ×4 at 0.0000 0.0000 0.0000; neighbours 8 Yb at 3.16 Å
Ge ×4 at 0.5000 0.5000 0.5000; neighbours 8 Yb at 3.16 Å
Volume 97.2 Å³ per formula unit, formation energy -253 kJ/mol
Same arrangement of atoms: Eu2TlSn, Y2AuGa, Ba2ZnTl, Ca2MgGa

Na3InS3
Space group C2/c (No. 15), 56 atoms in the conventional cell
Cell: a = 15.850 Å, b = 13.382 Å, c = 7.320 Å, β = 117.46 °
Na ×8 at 0.5915 0.5815 0.1384; neighbours 4 S at 2.74–2.82 Å
Na ×8 at 0.7963 0.5664 0.6816; neighbours 4 S at 2.72–2.81 Å
Na ×4 at 0.0000 0.2771 0.2500; neighbours 6 S at 2.81–3.24 Å
Na ×4 at 0.0000 0.5620 0.2500; neighbours 6 S at 2.80–3.36 Å
In ×8 at 0.1726 0.7441 0.2485; neighbours 4 S at 2.42–2.52 Å
S ×8 at 0.1494 0.2636 0.0632; neighbours 2 In at 2.50–2.52 Å, 4 Na at 2.75–3.36 Å
S ×8 at 0.1064 0.1110 0.5295; neighbours 1 In at 2.42 Å, 5 Na at 2.74–2.96 Å
S ×8 at 0.1160 0.4109 0.5597; neighbours 1 In at 2.42 Å, 5 Na at 2.72–2.96 Å
Volume 172.2 Å³ per formula unit, formation energy -800 kJ/mol

VMn
Space group Cmmm (No. 65), 4 atoms in the conventional cell
Cell: a = 2.887 Å, b = 4.170 Å, c = 4.026 Å
Mn ×2 at 0.0000 0.0000 0.5000; neighbours 8 V at 2.48–2.90 Å, 6 Mn at 2.54–2.89 Å
V ×2 at 0.5000 0.0000 0.0000; neighbours 8 Mn at 2.48–2.90 Å, 6 V at 2.54–2.89 Å
Volume 24.2 Å³ per formula unit, formation energy -21 kJ/mol

BaCa2I6
Space group P321 (No. 150), 27 atoms in the conventional cell
Cell: a = 13.844 Å, c = 7.061 Å
Ba ×2 at 0.3333 0.6667 0.4925; neighbours 6 I at 3.38 Å
Ba ×1 at 0.0000 0.0000 0.0000; neighbours 6 I at 3.39 Å
Ca ×3 at 0.0000 0.6560 0.0000; neighbours 6 I at 3.13–3.14 Å
Ca ×3 at 0.0000 0.3219 0.5000; neighbours 6 I at 3.12–3.14 Å
I ×6 at 0.1039 0.8677 0.7376; neighbours 2 Ca at 3.12–3.14 Å, 1 Ba at 3.39 Å
I ×6 at 0.2215 0.7918 0.2321; neighbours 2 Ca at 3.13 Å, 1 Ba at 3.39 Å
I ×6 at 0.0975 0.5367 0.7547; neighbours 2 Ca at 3.13–3.14 Å, 1 Ba at 3.38 Å
Volume 390.7 Å³ per formula unit, formation energy -1621 kJ/mol
Same arrangement of atoms: CoU2O6, BaSr2I6